Crystal structures (computed, from a machine-learned potential, ±5 kJ/mol per atom)

### LaRuSn3
Space group Pm-3n (No. 223), 40 atoms in the conventional cell
Cell: a = 9.707 Å
La ×6 at 0.0000 0.2500 0.5000; neighbours 12 Sn at 3.37–3.40 Å, 4 Ru at 3.43 Å, 2 La at 4.85 Å
La ×2 at 0.5000 0.5000 0.5000; neighbours 12 Sn at 3.42 Å, 8 Ru at 4.20 Å
Sn ×24 at 0.0000 0.3162 0.8437; neighbours 2 Ru at 2.67 Å, 3 Sn at 3.04–3.11 Å, 4 La at 3.37–3.42 Å
Ru ×8 at 0.7500 0.2500 0.2500; neighbours 6 Sn at 2.67 Å, 5 La at 3.43–4.20 Å
Volume 114.3 Å³ per formula unit, formation energy -307 kJ/mol

---

### RbMg14BO16
Space group Pm (No. 6), 32 atoms in the conventional cell
Cell: a = 4.284 Å, b = 8.852 Å, c = 8.309 Å, β = 90.09 °
Rb ×1 at 0.0113 0.0000 0.0635; neighbours 10 O at 2.29–3.40 Å
Mg ×1 at 0.0007 0.5000 0.9932; neighbours 6 O at 2.00–2.14 Å
Mg ×1 at 0.0013 0.5000 0.4996; neighbours 6 O at 1.98–2.14 Å
Mg ×1 at 0.5181 0.0000 0.7372; neighbours 6 O at 1.88–2.39 Å
Mg ×1 at 0.5163 0.0000 0.2821; neighbours 5 O at 1.94–2.48 Å
Mg ×1 at 0.5005 0.5000 0.7484; neighbours 6 O at 2.08–2.18 Å
Mg ×1 at 0.4993 0.5000 0.2416; neighbours 6 O at 2.02–2.34 Å
Mg ×2 at 0.5021 0.7509 0.9892; neighbours 6 O at 2.06–2.22 Å
Mg ×2 at 0.5017 0.7368 0.4991; neighbours 6 O at 2.02–2.36 Å
Mg ×2 at 0.0003 0.7385 0.7425; neighbours 6 O at 2.04–2.39 Å
Mg ×2 at 0.9991 0.7304 0.2552; neighbours 6 O at 2.01–2.55 Å
B ×1 at 0.0867 0.0000 0.5141; neighbours 3 O at 1.38–1.40 Å
O ×2 at 0.0004 0.7255 0.9954; neighbours 5 Mg at 2.00–2.16 Å, 1 Rb at 2.50 Å
O ×2 at 0.0019 0.7241 0.4971; neighbours 5 Mg at 1.98–2.15 Å
O ×2 at 0.5004 0.7457 0.7418; neighbours 6 Mg at 2.02–2.25 Å
O ×2 at 0.4978 0.7643 0.2472; neighbours 6 Mg at 2.11–2.34 Å, 2 Rb at 3.32–3.40 Å
O ×1 at 0.5100 0.0000 0.9634; neighbours 3 Mg at 1.88–2.22 Å, 2 Rb at 2.29 Å
O ×1 at 0.4128 0.0000 0.5087; neighbours 1 B at 1.40 Å, 4 Mg at 1.94–2.36 Å
O ×1 at 0.5005 0.5000 0.9984; neighbours 6 Mg at 2.02–2.22 Å
O ×1 at 0.5014 0.5000 0.4903; neighbours 6 Mg at 2.07–2.14 Å
O ×1 at 0.9755 0.0000 0.6725; neighbours 1 B at 1.40 Å, 4 Mg at 2.03–2.39 Å, 1 Rb at 3.25 Å
O ×1 at 0.9584 0.0000 0.3612; neighbours 1 B at 1.38 Å, 4 Mg at 2.00–2.55 Å, 1 Rb at 2.48 Å
O ×1 at 0.0005 0.5000 0.7456; neighbours 6 Mg at 2.04–2.14 Å
O ×1 at 0.9995 0.5000 0.2465; neighbours 6 Mg at 2.04–2.14 Å
Volume 315.1 Å³ per formula unit, formation energy -8750 kJ/mol

---

### Li3CoMnO5
Space group C2 (No. 5), 40 atoms in the conventional cell
Cell: a = 4.877 Å, b = 2.872 Å, c = 24.308 Å, β = 94.74 °
Li ×4 at 0.3837 0.3148 0.7027; neighbours 6 O at 2.04–2.16 Å
Li ×4 at 0.7862 0.3157 0.8975; neighbours 6 O at 2.01–2.24 Å
Li ×2 at 0.5000 0.7358 0.5000; neighbours 6 O at 2.05–2.13 Å
Li ×2 at 0.5000 0.3141 0.0000; neighbours 6 O at 2.10–2.11 Å
Mn ×4 at 0.8090 0.7751 0.3994; neighbours 6 O at 1.91–2.17 Å
Co ×4 at 0.5885 0.8182 0.7962; neighbours 6 O at 1.90–1.94 Å
O ×4 at 0.4400 0.3180 0.8365; neighbours 3 Co at 1.90 Å, 3 Li at 2.15–2.24 Å
O ×4 at 0.8564 0.3147 0.0544; neighbours 6 Li at 2.01–2.11 Å
O ×4 at 0.7638 0.8189 0.2459; neighbours 3 Co at 1.93 Å, 3 Li at 2.04–2.08 Å
O ×4 at 0.1430 0.7152 0.4466; neighbours 3 Mn at 1.92–2.17 Å, 3 Li at 2.05–2.13 Å
O ×4 at 0.5253 0.8329 0.6472; neighbours 3 Mn at 1.91–2.16 Å, 3 Li at 2.09–2.16 Å
Volume 84.8 Å³ per formula unit, formation energy -1727 kJ/mol

Crystal structure (±0.007 eV/atom)

O2
Space group R-3m (No. 166), 6 atoms in the conventional cell
Cell: a = 3.227 Å, c = 11.155 Å
O ×6 at 0.0000 0.0000 0.4460; neighbours 1 O at 1.21 Å
Volume 33.5 Å³ per formula unit, formation energy −0.059 eV/atom